Relaxed crystal structures (calculated, ±0.7 kcal/mol per atom)

### BaSrCeCrO6
Space group I-4m2 (No. 119), 20 atoms in the conventional cell
Cell: a = 5.792 Å, c = 8.277 Å
Ba ×2 at 0.0000 0.0000 0.5000; neighbours 12 O at 2.90–2.92 Å
Sr ×2 at 0.5000 0.5000 0.5000; neighbours 12 O at 2.90–2.92 Å
Ce ×2 at 0.5000 0.0000 0.7500; neighbours 6 O at 2.17–2.20 Å
Cr ×2 at 0.5000 0.0000 0.2500; neighbours 6 O at 1.89–1.96 Å
O ×8 at 0.2690 0.2310 0.2500; neighbours 1 Cr at 1.89 Å, 1 Ce at 2.20 Å, 2 Sr at 2.92 Å, 2 Ba at 2.92 Å
O ×4 at 0.0000 0.5000 0.5126; neighbours 1 Cr at 1.96 Å, 1 Ce at 2.17 Å, 2 Sr at 2.90 Å, 2 Ba at 2.90 Å
Volume 138.8 Å³ per formula unit, formation energy -697 kcal/mol

### BaCeEuHfO6
Space group P4_2 (No. 77), 40 atoms in the conventional cell
Cell: a = 8.454 Å, c = 8.467 Å
Ba ×2 at 0.0000 0.0000 0.9845; neighbours 12 O at 2.72–3.59 Å
Ba ×2 at 0.5000 0.5000 0.5170; neighbours 12 O at 2.65–3.56 Å
Ce ×4 at 0.7465 0.7538 0.7479; neighbours 6 O at 2.20–2.27 Å
Eu ×2 at 0.0000 0.5000 0.5017; neighbours 8 O at 2.50–3.07 Å
Eu ×2 at 0.5000 0.0000 0.4596; neighbours 8 O at 2.54–3.13 Å
Hf ×4 at 0.2479 0.2521 0.2486; neighbours 6 O at 2.07–2.12 Å
O ×4 at 0.0099 0.2827 0.3012; neighbours 1 Hf at 2.08 Å, 1 Ce at 2.23 Å, 1 Eu at 2.50 Å, 2 Ba at 2.85–3.59 Å
O ×4 at 0.9927 0.2145 0.7241; neighbours 1 Hf at 2.10 Å, 1 Ce at 2.23 Å, 2 Ba at 2.72–2.86 Å, 2 Eu at 3.06–3.13 Å
O ×4 at 0.2130 0.2883 0.0091; neighbours 1 Hf at 2.07 Å, 1 Ce at 2.27 Å, 1 Eu at 2.57 Å, 2 Ba at 3.02–3.04 Å
O ×4 at 0.7880 0.2892 0.9923; neighbours 1 Hf at 2.12 Å, 1 Ce at 2.20 Å, 1 Eu at 2.54 Å, 2 Ba at 3.02 Å
O ×4 at 0.4920 0.2088 0.2127; neighbours 1 Hf at 2.12 Å, 1 Ce at 2.26 Å, 2 Eu at 2.51–2.74 Å, 2 Ba at 2.97–3.56 Å
O ×4 at 0.5092 0.2909 0.7839; neighbours 1 Hf at 2.07 Å, 1 Ce at 2.21 Å, 2 Ba at 2.65–2.87 Å, 1 Eu at 3.07 Å
Volume 151.3 Å³ per formula unit, formation energy -828 kcal/mol